# ZAgSi in P-62m (No. 189): Z = Sm, Dy, Er, Tm, Yb and Lu (computed, ±0.05 eV per atom)

| compound | a (Å) | c (Å) | Z–Si distance (Å) | energy of formation (eV per formula unit) |
| --- | --- | --- | --- | --- |
| SmAgSi | 7.090 | 4.236 | 2.96 | -1.76 |
| DyAgSi | 6.987 | 4.163 | 2.92 | -1.84 |
| ErAgSi | 6.944 | 4.132 | 2.90 | -1.85 |
| TmAgSi | 6.930 | 4.120 | 2.90 | -1.81 |
| YbAgSi | 6.946 | 4.145 | 2.92 | -1.21 |
| LuAgSi | 6.887 | 4.093 | 2.88 | -1.76 |

# Crystal structures of Ag8MgSi2O8 (±12 kJ/mol)

1) P2, 309.9 Å³ per formula unit, energy above the lowest 63.4 kJ/mol
   Mg: 4 O at 1.97–1.98 Å
   Si: 4 O at 1.62–1.65 Å
   Ag: 1 to 3 O at 2.06–2.45 Å, 0 to 2 Ag at 2.68–2.70 Å
   O: 1 Si at 1.62–1.65 Å, 0 to 1 Mg at 1.97–1.98 Å, 1 to 3 Ag at 2.06–2.45 Å

2) P1, 260.0 Å³ per formula unit, energy above the lowest 0.0 kJ/mol
   Mg: 4 O at 1.95–2.06 Å
   Si: 4 O at 1.61–1.68 Å
   Ag: 2 to 3 O at 2.10–2.70 Å, 0 to 2 Ag at 2.60–2.70 Å
   O: 1 Si at 1.61–1.68 Å, 0 to 1 Mg at 1.95–2.06 Å, 1 to 4 Ag at 2.10–2.70 Å

# Relaxed crystal structures (±0.03 eV/atom)

Ag6Si2O7
Space group P2/c (No. 13), 30 atoms in the conventional cell
Cell: a = 7.980 Å, b = 5.244 Å, c = 10.503 Å, β = 114.74 °
Si ×4 at 0.2002 0.7252 0.8623
Ag ×4 at 0.3130 0.6964 0.5992
Ag ×4 at 0.0625 0.2547 0.6118
Ag ×4 at 0.5531 0.7661 0.1338
O ×4 at 0.7536 0.8451 0.4834
O ×2 at 0.0000 0.8393 0.7500
O ×4 at 0.3570 0.1927 0.3113
O ×4 at 0.1863 0.4135 0.8670
Volume 199.6 Å³ per formula unit, formation energy -1.340 eV/atom

---

Ag2Si2O5
Space group Pbcn (No. 60), 36 atoms in the conventional cell
Cell: a = 6.539 Å, b = 4.897 Å, c = 15.609 Å
Si ×8 at 0.1110 0.7042 0.8397
Ag ×8 at 0.3769 0.7406 0.5532
O ×4 at 0.0000 0.7674 0.7500
O ×8 at 0.0329 0.7666 0.5802
O ×8 at 0.3217 0.8830 0.8428
Volume 125.0 Å³ per formula unit, formation energy -2.144 eV/atom

---

Ag2SiO2
Space group P1 (No. 1), 20 atoms in the conventional cell
Cell: a = 5.786 Å, b = 7.868 Å, c = 8.146 Å, α = 92.09 °, β = 90.07 °, γ = 90.13 °
Si ×1 at 0.2572 0.7887 0.3074
Si ×1 at 0.2416 0.2856 0.8106
Si ×1 at 0.8487 0.2252 0.3169
Si ×1 at 0.6525 0.7218 0.8141
Ag ×1 at 0.3152 0.3204 0.0978
Ag ×1 at 0.1380 0.5907 0.9375
Ag ×1 at 0.7503 0.4221 0.7782
Ag ×1 at 0.3619 0.0917 0.4382
Ag ×1 at 0.6986 0.5704 0.0726
Ag ×1 at 0.1862 0.8191 0.5952
Ag ×1 at 0.8033 0.0694 0.5728
Ag ×1 at 0.7491 0.9257 0.2766
O ×1 at 0.0541 0.7661 0.1777
O ×1 at 0.9956 0.2084 0.7675
O ×1 at 0.6687 0.3374 0.2268
O ×1 at 0.5025 0.7123 0.2628
O ×1 at 0.3887 0.7722 0.8206
O ×1 at 0.4432 0.2631 0.6802
O ×1 at 0.1126 0.2762 0.3238
O ×1 at 0.8321 0.8335 0.7227
Volume 92.6 Å³ per formula unit, formation energy -0.937 eV/atom

---

Ag2SiO3
Space group P2_12_12_1 (No. 19), 24 atoms in the conventional cell
Cell: a = 4.505 Å, b = 7.010 Å, c = 10.045 Å
Si ×4 at 0.4572 0.1414 0.4369
Ag ×4 at 0.9157 0.8660 0.6159
Ag ×4 at 0.4782 0.5937 0.7228
O ×4 at 0.7984 0.3459 0.7077
O ×4 at 0.3957 0.4373 0.0371
O ×4 at 0.7069 0.3125 0.4478
Volume 79.3 Å³ per formula unit, formation energy -1.655 eV/atom

---

AgSiO3
Space group Pm-3m (No. 221), 5 atoms in the conventional cell
Cell: a = 3.567 Å
Si ×1 at 0.0000 0.0000 0.0000
Ag ×1 at 0.5000 0.5000 0.5000
O ×3 at 0.0000 0.0000 0.5000
Volume 45.4 Å³ per formula unit, formation energy -1.450 eV/atom

---

Ag5SiO4
Space group Pnnm (No. 58), 40 atoms in the conventional cell
Cell: a = 9.005 Å, b = 9.882 Å, c = 6.235 Å
Si ×4 at 0.7384 0.1179 0.5000
Ag ×8 at 0.8913 0.3760 0.2563
Ag ×8 at 0.5657 0.3779 0.2775
Ag ×4 at 0.2960 0.4063 0.5000
O ×4 at 0.7311 0.4531 0.0000
O ×4 at 0.3965 0.2992 0.0000
O ×8 at 0.6457 0.1541 0.2814
Volume 138.7 Å³ per formula unit, formation energy -1.031 eV/atom